## Crystal structures (computed, from a machine-learned potential, ±0.05 eV/atom)

### ZrNiAs
Space group Pnma (No. 62), 12 atoms in the conventional cell
Cell: a = 6.464 Å, b = 3.856 Å, c = 7.294 Å
Zr ×4 at 0.4858 0.2500 0.8137; neighbours 6 As at 2.75–3.42 Å, 6 Ni at 2.85–2.98 Å, 6 Zr at 3.34–3.86 Å
Ni ×4 at 0.8378 0.2500 0.0727; neighbours 4 As at 2.36–2.47 Å, 6 Zr at 2.85–2.98 Å, 2 Ni at 3.04 Å
As ×4 at 0.7186 0.2500 0.3921; neighbours 4 Ni at 2.36–2.47 Å, 6 Zr at 2.75–3.42 Å
Volume 45.5 Å³ per formula unit, formation energy -1.032 eV/atom

### BaGd2PtO5
Space group P4/mbm (No. 127), 18 atoms in the conventional cell
Cell: a = 6.590 Å, c = 5.871 Å
Ba ×2 at 0.5000 0.5000 0.0000; neighbours 10 O at 2.94–2.96 Å
Gd ×4 at 0.3267 0.1733 0.5000; neighbours 8 O at 2.24–2.52 Å
Pt ×2 at 0.0000 0.5000 0.0000; neighbours 4 O at 2.00 Å
O ×2 at 0.0000 0.0000 0.5000; neighbours 4 Gd at 2.44 Å, 2 Ba at 2.94 Å
O ×8 at 0.6407 0.1407 0.2578; neighbours 1 Pt at 2.00 Å, 3 Gd at 2.24–2.52 Å, 2 Ba at 2.96 Å
Volume 127.5 Å³ per formula unit, formation energy -2.963 eV/atom